Lowest-energy products of mixtures of solids, 0 K (computed)

5 CoS + As2S3 = 3 CoS2 + 2 CoAsS   -62 ± 8 kcal/mol
IrTe2 + Y2Te3: no products of lower energy found
HfBr4 + SmBr3: no products of lower energy found
PrI3 + HoI3: no products of lower energy found
BF3 + PdF2: no products of lower energy found
BaTe + Tm: no products of lower energy found
UCl6 + SbCl5: no products of lower energy found
2 PbF4 + Tc = 2 PbF2 + TcF4   -125 ± 5 kcal/mol

3 TiI4 + 4 Tb ⟶ 3 Ti + 4 TbI3
Formation energies (kcal/mol): TiI4 -92.7; Tb 0.0; Ti 0.0; TbI3 -138.5.
ΔE = 3×(0.0) + 4×(-138.5) − 3×(-92.7) − 4×(0.0) ≈ -276 ± 9 kcal/mol

TmBr3 + RuBr3: no products of lower energy found

3 CuO + 2 Ac ⟶ 3 Cu + Ac2O3
Formation energies (kcal/mol): CuO -37; Ac 0; Cu 0; Ac2O3 -422.
ΔE = 3×(0) + 1×(-422) − 3×(-37) − 2×(0) = -311 ± 4 kcal/mol

11 PtI2 + 11 Fe ⟶ 8 FeI2 + 3 FePt3 + 2 PtI3
Formation energies (kcal/mol): PtI2 -8.0; Fe 0.0; FeI2 -27.3; FePt3 -23.2; PtI3 -12.5.
ΔE = 8×(-27.3) + 3×(-23.2) + 2×(-12.5) − 11×(-8.0) − 11×(0.0) ≈ -225 ± 18 kcal/mol

PtTe2 + 3 Mn ⟶ MnPt + 2 MnTe
Formation energies (kcal/mol): PtTe2 -27; Mn 0; MnPt -27; MnTe -27.
ΔE = 1×(-27) + 2×(-27) − 1×(-27) − 3×(0) = -54 ± 5 kcal/mol

TlBr3 + CdBr2: no products of lower energy found

HfS2 + As2S3 ⟶ 2 AsS + HfS3   -1 ± 4 kcal/mol
CsBr + NbBr5: no products of lower energy found
GeCl4 + Au: no products of lower energy found

PrCl3 + Lu: no products of lower energy found
3 ThS2 + 4 Ac → 3 Th + 2 Ac2S3   -397 ± 110 kJ/mol
Rb2O + 2 Na → 2 Rb + Na2O   -90 ± 10 kJ/mol
4 SrS + 3 P2S5 → P2S7 + 4 SrPS3   -420 ± 60 kJ/mol
Pm2S3 + Lu2S3: no products of lower energy found
CeN + TbN: no products of lower energy found

NdI3 + GeI4: no products of lower energy found
KF + XeF6: no products of lower energy found

3 TmCl3 + Lu ⟶ LuCl3 + 3 TmCl2   -1.25 ± 0.3 eV
B2S3 + OsS2: no products of lower energy found
BeO + Tl2O: no products of lower energy found
HfF4 + CuF2: no products of lower energy found
ZnF2 + AsF3: no products of lower energy found
SiF4 + Ag: no products of lower energy found
CO2 + ThO2: no products of lower energy found
6 Yb2Se3 + Re ⟶ ReSe2 + 4 Yb3Se4   -0.54 ± 1.2 eV